Relaxed crystal structures (computed, from a machine-learned potential, ±0.05 eV per atom)

Na2PtC4O16
Space group P1 (No. 1), 46 atoms in the conventional cell
Cell: a = 6.714 Å, b = 6.917 Å, c = 14.146 Å, α = 89.56 °, β = 89.45 °, γ = 66.14 °
Na ×1 at 0.2019 0.4452 0.2014; neighbours 6 O at 2.32–3.01 Å
Na ×1 at 0.3136 0.5588 0.6971; neighbours 6 O at 2.33–2.85 Å
Na ×1 at 0.8107 0.5560 0.8045; neighbours 6 O at 2.33–2.85 Å
Na ×1 at 0.6951 0.4416 0.3039; neighbours 6 O at 2.34–2.84 Å
Pt ×1 at 0.0032 0.0007 0.5007; neighbours 6 O at 1.86–2.00 Å
Pt ×1 at 0.5016 0.9978 0.0011; neighbours 6 O at 1.86–2.01 Å
C ×1 at 0.2086 0.8172 0.3340; neighbours 2 O at 1.23–1.29 Å, 1 C at 1.55 Å
C ×1 at 0.8725 0.9437 0.6813; neighbours 2 O at 1.21–1.31 Å, 1 C at 1.55 Å
C ×1 at 0.3719 0.9452 0.8203; neighbours 2 O at 1.21–1.31 Å, 1 C at 1.54 Å
C ×1 at 0.7132 0.8120 0.1664; neighbours 2 O at 1.23–1.29 Å, 1 C at 1.55 Å
C ×1 at 0.7984 0.1847 0.6675; neighbours 2 O at 1.23–1.29 Å, 1 C at 1.55 Å
C ×1 at 0.1338 0.0581 0.3202; neighbours 2 O at 1.21–1.31 Å, 1 C at 1.55 Å
C ×1 at 0.6342 0.0533 0.1799; neighbours 2 O at 1.21–1.30 Å, 1 C at 1.55 Å
C ×1 at 0.2914 0.1859 0.8351; neighbours 2 O at 1.23–1.29 Å, 1 C at 1.54 Å
O ×1 at 0.1384 0.7620 0.4103; neighbours 1 C at 1.29 Å, 1 Pt at 2.00 Å
O ×1 at 0.0008 0.8276 0.6146; neighbours 1 C at 1.31 Å, 1 Pt at 2.00 Å, 1 Na at 2.47 Å
O ×1 at 0.4995 0.8292 0.8866; neighbours 1 C at 1.31 Å, 1 Pt at 2.01 Å, 1 Na at 2.47 Å
O ×1 at 0.6491 0.7568 0.0895; neighbours 1 C at 1.29 Å, 1 Pt at 2.00 Å
O ×1 at 0.8683 0.2395 0.5911; neighbours 1 C at 1.29 Å, 1 Pt at 2.00 Å
O ×1 at 0.0054 0.1740 0.3870; neighbours 1 C at 1.31 Å, 1 Pt at 2.00 Å, 1 Na at 2.46 Å
O ×1 at 0.5013 0.1677 0.1149; neighbours 1 C at 1.30 Å, 1 Pt at 2.00 Å, 1 Na at 2.47 Å
O ×1 at 0.3508 0.2403 0.9132; neighbours 1 C at 1.29 Å, 1 Pt at 2.00 Å
O ×1 at 0.3210 0.6915 0.2745; neighbours 1 C at 1.23 Å, 2 Na at 2.40–2.44 Å
O ×1 at 0.8218 0.8703 0.7508; neighbours 1 C at 1.21 Å, 1 Na at 2.33 Å
O ×1 at 0.3242 0.8721 0.7508; neighbours 1 C at 1.21 Å, 1 Na at 2.33 Å
O ×1 at 0.8237 0.6856 0.2260; neighbours 1 C at 1.23 Å, 2 Na at 2.43 Å
O ×1 at 0.6868 0.3104 0.7271; neighbours 1 C at 1.23 Å, 2 Na at 2.44 Å
O ×1 at 0.1840 0.1318 0.2508; neighbours 1 C at 1.21 Å, 1 Na at 2.32 Å
O ×1 at 0.6861 0.1282 0.2477; neighbours 1 C at 1.21 Å, 1 Na at 2.34 Å
O ×1 at 0.1823 0.3127 0.7752; neighbours 1 C at 1.23 Å, 2 Na at 2.41–2.46 Å
O ×1 at 0.2800 0.9821 0.5300; neighbours 1 Pt at 1.86 Å
O ×1 at 0.7265 0.0193 0.4713; neighbours 1 Pt at 1.86 Å
O ×1 at 0.2328 0.0008 0.0355; neighbours 1 Pt at 1.86 Å
O ×1 at 0.7734 0.9912 0.9679; neighbours 1 Pt at 1.86 Å
O ×1 at 0.6099 0.6159 0.4552; neighbours 1 O at 1.27 Å, 1 Na at 2.41 Å
O ×1 at 0.6276 0.6722 0.6028; neighbours 1 O at 1.26 Å, 1 Na at 2.85 Å
O ×1 at 0.1213 0.6721 0.8973; neighbours 1 O at 1.26 Å, 1 Na at 2.85 Å
O ×1 at 0.1129 0.5906 0.0428; neighbours 1 O at 1.27 Å, 1 Na at 2.43 Å
O ×1 at 0.3973 0.3841 0.5455; neighbours 1 O at 1.27 Å, 1 Na at 2.42 Å
O ×1 at 0.3809 0.3291 0.3977; neighbours 1 O at 1.26 Å, 2 Na at 2.84–3.01 Å
O ×1 at 0.8388 0.3278 0.0928; neighbours 1 O at 1.25 Å
O ×1 at 0.7148 0.4108 0.9518; neighbours 1 O at 1.27 Å, 1 Na at 2.50 Å
O ×1 at 0.7138 0.6528 0.5220; neighbours 2 O at 1.26 Å
O ×1 at 0.2058 0.6513 0.9778; neighbours 2 O at 1.26 Å
O ×1 at 0.2938 0.3484 0.4783; neighbours 2 O at 1.26 Å
O ×1 at 0.8765 0.3516 0.0076; neighbours 2 O at 1.25–1.27 Å
Volume 300.4 Å³ per formula unit, formation energy -15.56 eV per formula unit

---

CH5F3O5S
Space group P2_1/c (No. 14), 60 atoms in the conventional cell
Cell: a = 9.819 Å, b = 8.808 Å, c = 7.596 Å, β = 97.02 °
H ×4 at 0.1618 0.5380 0.6182; neighbours 1 O at 1.10 Å
H ×4 at 0.1112 0.7282 0.5774; neighbours 1 O at 0.99 Å
H ×4 at 0.0045 0.6122 0.6550; neighbours 1 O at 0.98 Å
H ×4 at 0.2530 0.3456 0.5851; neighbours 1 O at 0.97 Å
H ×4 at 0.2625 0.4014 0.7816; neighbours 1 O at 0.98 Å
C ×4 at 0.3731 0.5444 0.2375; neighbours 3 F at 1.32 Å, 1 S at 1.83 Å
S ×4 at 0.2126 0.4694 0.1220; neighbours 3 O at 1.44 Å, 1 C at 1.83 Å
O ×4 at 0.1488 0.5980 0.0267; neighbours 1 S at 1.45 Å
O ×4 at 0.2556 0.3527 0.0059; neighbours 1 S at 1.45 Å
O ×4 at 0.1434 0.4110 0.2644; neighbours 1 S at 1.44 Å
O ×4 at 0.0802 0.6219 0.5818; neighbours 3 H at 0.98–1.10 Å
O ×4 at 0.2582 0.4362 0.6589; neighbours 2 H at 0.97 Å
F ×4 at 0.3452 0.6522 0.3505; neighbours 1 C at 1.33 Å
F ×4 at 0.4420 0.4337 0.3262; neighbours 1 C at 1.32 Å
F ×4 at 0.4490 0.6039 0.1225; neighbours 1 C at 1.32 Å
Volume 163.0 Å³ per formula unit, formation energy -19.96 eV per formula unit

---

Ho2ReC2
Space group Pnma (No. 62), 20 atoms in the conventional cell
Cell: a = 6.491 Å, b = 5.047 Å, c = 9.759 Å
Ho ×4 at 0.4654 0.2500 0.7822; neighbours 4 C at 2.48–2.62 Å, 5 Re at 3.13–3.61 Å, 8 Ho at 3.31–3.63 Å
Ho ×4 at 0.8192 0.2500 0.0562; neighbours 5 C at 2.48–2.54 Å, 5 Re at 3.06–3.57 Å, 8 Ho at 3.44–3.63 Å
Re ×4 at 0.2814 0.2500 0.1318; neighbours 3 C at 1.93–2.03 Å, 10 Ho at 3.06–3.61 Å
C ×4 at 0.1751 0.2500 0.9475; neighbours 1 Re at 1.93 Å, 5 Ho at 2.48–2.62 Å
C ×4 at 0.0484 0.2500 0.2594; neighbours 2 Re at 1.96–2.03 Å, 4 Ho at 2.48–2.53 Å
Volume 79.9 Å³ per formula unit, formation energy -2.56 eV per formula unit

---

LiMn3B3O9
Space group P-1 (No. 2), 32 atoms in the conventional cell
Cell: a = 5.770 Å, b = 7.613 Å, c = 8.935 Å, α = 109.89 °, β = 106.89 °, γ = 98.12 °
Li ×2 at 0.7795 0.4712 0.6082; neighbours 4 O at 1.86–2.03 Å
Mn ×2 at 0.3485 0.0949 0.2510; neighbours 5 O at 1.85–2.05 Å
Mn ×2 at 0.9294 0.1730 0.4001; neighbours 5 O at 2.01–2.26 Å
Mn ×2 at 0.3006 0.5560 0.0657; neighbours 5 O at 1.91–2.16 Å
B ×2 at 0.0585 0.8059 0.9319; neighbours 3 O at 1.34–1.40 Å
B ×2 at 0.2914 0.5339 0.7184; neighbours 3 O at 1.34–1.43 Å
B ×2 at 0.5681 0.8467 0.3847; neighbours 3 O at 1.36–1.39 Å
O ×2 at 0.2379 0.9750 0.0148; neighbours 1 B at 1.34 Å, 1 Mn at 1.85 Å
O ×2 at 0.8992 0.7583 0.7640; neighbours 1 B at 1.40 Å, 2 Mn at 1.94–2.15 Å, 1 Li at 2.03 Å
O ×2 at 0.3595 0.6615 0.6511; neighbours 1 B at 1.37 Å, 1 Li at 2.03 Å, 2 Mn at 2.05–2.26 Å
O ×2 at 0.5969 0.9557 0.2910; neighbours 1 B at 1.39 Å, 2 Mn at 1.92–2.07 Å
O ×2 at 0.0817 0.3882 0.6350; neighbours 1 B at 1.34 Å, 1 Li at 1.92 Å, 1 Mn at 2.01 Å
O ×2 at 0.3917 0.6735 0.3074; neighbours 1 B at 1.36 Å, 1 Li at 1.86 Å, 1 Mn at 1.91 Å
O ×2 at 0.4362 0.5690 0.8912; neighbours 1 B at 1.43 Å, 2 Mn at 1.92–1.96 Å
O ×2 at 0.7272 0.9175 0.5521; neighbours 1 B at 1.37 Å, 2 Mn at 1.96–2.16 Å
O ×2 at 0.9676 0.3330 0.0020; neighbours 1 B at 1.39 Å, 2 Mn at 1.91–2.16 Å
Volume 170.2 Å³ per formula unit, formation energy -37.42 eV per formula unit